Na6MgO4 polymorphs (calculated, from a machine-learned potential, ±1.7 kcal/mol)

a) P6_3mc, 142.9 Å³ per formula unit, relative energy 0.0 kcal/mol; a = 7.527 Å, c = 5.822 Å
   Na (0.859, 0.718, 0.888): 4 O at 2.32–2.52 Å
   Na (0.537, 0.463, 0.212): 6 O at 2.31–2.97 Å
   Mg (0.667, 0.333, 0.608): 4 O at 1.95–1.97 Å
   O (0.810, 0.619, 0.497): 1 Mg at 1.97 Å, 7 Na at 2.32–2.67 Å
   O (0.667, 0.333, 0.942): 1 Mg at 1.95 Å, 9 Na at 2.31–2.97 Å

b) P4_2/nmc, 147.2 Å³ per formula unit, relative energy 3.5 kcal/mol; a = 7.367 Å, c = 5.425 Å; origin choice 2
   Na (0.537, 0.037, 0.250): 4 O at 2.34–2.36 Å
   Na (0.250, 0.250, 0.164): 4 O at 2.27–2.40 Å
   Mg (0.750, 0.250, 0.750): 4 O at 2.04 Å
   O (0.250, 0.992, 0.434): 1 Mg at 2.04 Å, 6 Na at 2.27–2.40 Å

* * *

Na6MgZr3Si2P4O24 polymorphs (±30 kJ/mol)

1) P1, 513.9 Å³ per formula unit, energy above the lowest 12.0 kJ/mol; a = 8.953 Å, b = 8.978 Å, c = 8.980 Å, α = 90.6 °, β = 119.3 °, γ = 119.9 °
   Na: 6 to 8 O at 2.29–3.03 Å
   Mg: 6 O at 2.01–2.26 Å
   Zr: 6 O at 1.97–2.18 Å
   Si: 4 O at 1.58–1.65 Å
   P: 4 O at 1.50–1.56 Å
   O: 0 to 1 Si at 1.58–1.65 Å, 0 to 1 Zr at 1.97–2.18 Å, 0 to 3 Na at 2.29–3.03 Å, 0 to 1 P at 1.50–1.56 Å, 0 to 1 Mg at 2.01–2.26 Å

2) P1, 517.4 Å³ per formula unit, energy above the lowest 0.0 kJ/mol; a = 8.950 Å, b = 8.959 Å, c = 22.290 Å, α = 89.9 °, β = 89.6 °, γ = 60.3 °
   Na: 5 to 8 O at 2.26–3.05 Å
   Mg: 6 O at 1.96–2.32 Å
   Zr: 6 O at 1.95–2.22 Å
   Si: 4 O at 1.57–1.65 Å
   P: 4 O at 1.49–1.58 Å
   O: 0 to 1 P at 1.49–1.58 Å, 0 to 1 Mg at 1.96–2.32 Å, 0 to 3 Na at 2.26–3.05 Å, 0 to 1 Zr at 1.95–2.22 Å, 0 to 1 Si at 1.57–1.65 Å

* * *

Na6PbO5 polymorphs (±8 kJ/mol)

1) Cmcm, 162.7 Å³ per formula unit, energy above the lowest 4.3 kJ/mol; a = 10.596 Å, b = 5.656 Å, c = 10.860 Å
   Na (0.000, 0.176, 0.440): 5 O at 2.25–2.63 Å
   Na (0.797, 0.869, 0.750): 5 O at 2.44 Å
   Na (0.781, 0.500, 0.500): 4 O at 2.24–2.29 Å
   Pb (0.000, 0.292, 0.750): 5 O at 2.10–2.15 Å
   O (0.000, 0.336, 0.250): 1 Pb at 2.10 Å, 4 Na at 2.25–2.44 Å
   O (0.639, 0.695, 0.615): 1 Pb at 2.15 Å, 6 Na at 2.24–2.63 Å

2) I4mm, 162.2 Å³ per formula unit, energy above the lowest 0.0 kJ/mol; a = 7.676 Å, c = 5.507 Å
   Na (0.199, 0.801, 0.597): 5 O at 2.38–2.49 Å
   Na (0.500, 0.000, 0.695): 4 O at 2.20–2.27 Å
   Pb (0.000, 0.000, 0.037): 5 O at 2.09–2.16 Å
   O (0.271, 0.000, 0.935): 1 Pb at 2.16 Å, 6 Na at 2.20–2.49 Å
   O (0.500, 0.500, 0.916): 1 Pb at 2.09 Å, 4 Na at 2.38 Å

* * *

Na6Sc3TaSi2P4O24 polymorphs (±6 kcal/mol)

1) P1, 504.6 Å³ per formula unit, relative energy 0.8 kcal/mol
   Na: 6 to 8 O at 2.30–3.02 Å
   Sc: 6 O at 1.99–2.23 Å
   Ta: 6 O at 1.87–2.07 Å
   Si: 4 O at 1.60–1.71 Å
   P: 4 O at 1.51–1.59 Å
   O: 0 to 1 P at 1.51–1.59 Å, 0 to 1 Sc at 1.99–2.23 Å, 0 to 3 Na at 2.30–3.02 Å, 0 to 1 Si at 1.60–1.71 Å, 0 to 1 Ta at 1.87–2.07 Å
2) P1, 505.6 Å³ per formula unit, relative energy 0.0 kcal/mol
   Na: 6 to 8 O at 2.29–3.02 Å
   Sc: 6 O at 1.93–2.24 Å
   Ta: 6 O at 1.87–2.12 Å
   Si: 4 O at 1.57–1.70 Å
   P: 4 O at 1.50–1.58 Å
   O: 0 to 1 Si at 1.57–1.70 Å, 0 to 1 Sc at 1.93–2.24 Å, 0 to 3 Na at 2.29–3.02 Å, 0 to 1 P at 1.50–1.58 Å, 0 to 1 Ta at 1.87–2.12 Å